## Crystal structures (computed, ±3 kJ/mol per atom)

SrCa7Mn5Ti3O20
Space group P1 (No. 1), 36 atoms in the conventional cell
Cell: a = 7.551 Å, b = 7.841 Å, c = 7.951 Å, α = 91.30 °, β = 91.01 °, γ = 90.51 °
Sr ×1 at 0.7361 0.7847 0.7656
Ca ×1 at 0.6940 0.7690 0.3055
Ca ×1 at 0.2678 0.7406 0.7481
Ca ×1 at 0.2614 0.7623 0.1972
Ca ×1 at 0.7500 0.2549 0.6848
Ca ×1 at 0.7079 0.2529 0.2870
Ca ×1 at 0.2525 0.2565 0.7073
Ca ×1 at 0.2796 0.2909 0.2750
Ti ×1 at 0.9906 0.0234 0.0292
Ti ×1 at 0.0186 0.0021 0.4497
Ti ×1 at 0.9907 0.4374 0.9761
Mn ×1 at 0.5072 0.0186 0.0193
Mn ×1 at 0.4751 0.0000 0.5220
Mn ×1 at 0.0014 0.5179 0.4493
Mn ×1 at 0.5039 0.5042 0.0059
Mn ×1 at 0.4908 0.5163 0.5061
O ×1 at 0.1208 0.0465 0.2211
O ×1 at 0.5340 0.0648 0.7879
O ×1 at 0.4712 0.9710 0.2585
O ×1 at 0.9985 0.2118 0.8826
O ×1 at 0.9817 0.4151 0.1957
O ×1 at 0.4651 0.5503 0.2537
O ×1 at 0.0428 0.8250 0.9314
O ×1 at 0.0037 0.7676 0.3640
O ×1 at 0.4790 0.7725 0.9665
O ×1 at 0.5045 0.7466 0.5617
O ×1 at 0.0130 0.2421 0.4869
O ×1 at 0.4902 0.2534 0.0709
O ×1 at 0.4862 0.2678 0.4982
O ×1 at 0.7736 0.0044 0.1017
O ×1 at 0.7817 0.9938 0.5154
O ×1 at 0.1977 0.9791 0.6006
O ×1 at 0.7739 0.4984 0.8915
O ×1 at 0.7426 0.5012 0.5028
O ×1 at 0.2155 0.4976 0.9228
O ×1 at 0.2467 0.5096 0.5578
Volume 470.5 Å³ per formula unit, formation energy -9980 kJ/mol

SrCa7Mn6Ti2O23
Space group P1 (No. 1), 39 atoms in the conventional cell
Cell: a = 7.502 Å, b = 7.526 Å, c = 7.568 Å, α = 89.96 °, β = 89.93 °, γ = 89.56 °
Sr ×1 at 0.7351 0.2466 0.2509
Ca ×1 at 0.7538 0.2676 0.7431
Ca ×1 at 0.2549 0.2463 0.2513
Ca ×1 at 0.2651 0.2759 0.7474
Ca ×1 at 0.7232 0.7226 0.2538
Ca ×1 at 0.7518 0.7621 0.7362
Ca ×1 at 0.2360 0.7319 0.2563
Ca ×1 at 0.2895 0.7531 0.7475
Ti ×1 at 0.0085 0.9905 0.9765
Ti ×1 at 0.9980 0.5058 0.0007
Mn ×1 at 0.0018 0.9982 0.5040
Mn ×1 at 0.5005 0.0011 0.0005
Mn ×1 at 0.4964 0.0023 0.4967
Mn ×1 at 0.9991 0.5034 0.4989
Mn ×1 at 0.4979 0.5030 0.9984
Mn ×1 at 0.4966 0.5016 0.5002
O ×1 at 0.0399 0.9372 0.7551
O ×1 at 0.5458 0.9763 0.2483
O ×1 at 0.4527 0.0246 0.7486
O ×1 at 0.0312 0.4671 0.2570
O ×1 at 0.9671 0.5286 0.7517
O ×1 at 0.4721 0.5276 0.2491
O ×1 at 0.5192 0.4727 0.7499
O ×1 at 0.0315 0.2447 0.9871
O ×1 at 0.0290 0.2494 0.5325
O ×1 at 0.4626 0.2523 0.0245
O ×1 at 0.4652 0.2526 0.4747
O ×1 at 0.9658 0.7583 0.0636
O ×1 at 0.9626 0.7529 0.4534
O ×1 at 0.5356 0.7525 0.9658
O ×1 at 0.5263 0.7526 0.5265
O ×1 at 0.7506 0.0347 0.9657
O ×1 at 0.7493 0.0325 0.5343
O ×1 at 0.2506 0.9690 0.0500
O ×1 at 0.2458 0.9759 0.4438
O ×1 at 0.7455 0.4756 0.0235
O ×1 at 0.7477 0.4753 0.4781
O ×1 at 0.2498 0.5388 0.9725
O ×1 at 0.2461 0.5368 0.5318
Volume 427.3 Å³ per formula unit, formation energy -10442 kJ/mol

Sr3CaMn2Ti2O10
Space group P1 (No. 1), 144 atoms in the conventional cell
Cell: a = 10.982 Å, b = 11.136 Å, c = 17.496 Å, α = 71.52 °, β = 71.90 °, γ = 90.00 °
Sr: neighbours 9 O at 2.32–3.15 Å
Ca: neighbours 8 O at 2.22–3.13 Å
Ti: neighbours 6 O at 1.88–2.05 Å
Mn: neighbours 4 O at 2.01–2.09 Å
O: neighbours 0 to 2 Ti at 1.88–2.05 Å, 0 to 4 Sr at 2.32–3.15 Å, 0 to 4 Ca at 2.22–3.13 Å, 0 to 2 Mn at 2.01–2.09 Å
Volume 239.7 Å³ per formula unit, formation energy -5287 kJ/mol

SrCa7Mn7TiO22
Space group P1 (No. 1), 152 atoms in the conventional cell
Cell: a = 10.668 Å, b = 10.680 Å, c = 15.209 Å, α = 90.26 °, β = 90.12 °, γ = 90.52 °
Sr: neighbours 8 to 11 O at 2.40–3.21 Å
Ca: neighbours 7 to 12 O at 2.24–3.14 Å
Ti: neighbours 4 to 6 O at 1.76–2.44 Å
Mn: neighbours 4 to 6 O at 1.79–2.12 Å
O: neighbours 0 to 2 Mn at 1.79–2.12 Å, 1 to 4 Ca at 2.24–3.14 Å, 0 to 3 Sr at 2.40–3.21 Å, 0 to 2 Ti at 1.76–2.44 Å
Volume 433.2 Å³ per formula unit, formation energy -9732 kJ/mol

SrCa7Mn6Ti2O21
Space group P1 (No. 1), 37 atoms in the conventional cell
Cell: a = 7.468 Å, b = 7.707 Å, c = 7.863 Å, α = 89.80 °, β = 89.79 °, γ = 88.95 °
Sr ×1 at 0.2536 0.7218 0.7357
Ca ×1 at 0.2239 0.7044 0.2857
Ca ×1 at 0.2631 0.2839 0.7501
Ca ×1 at 0.2749 0.2685 0.2884
Ca ×1 at 0.7618 0.7159 0.7363
Ca ×1 at 0.7601 0.7076 0.2889
Ca ×1 at 0.7470 0.2305 0.7301
Ca ×1 at 0.7584 0.2468 0.2955
Ti ×1 at 0.0123 0.0242 0.0076
Ti ×1 at 0.4591 0.9777 0.0198
Mn ×1 at 0.0106 0.9767 0.5094
Mn ×1 at 0.9889 0.4764 0.0154
Mn ×1 at 0.0047 0.4751 0.5164
Mn ×1 at 0.5113 0.9829 0.5013
Mn ×1 at 0.5028 0.5131 0.0190
Mn ×1 at 0.5110 0.4820 0.5145
O ×1 at 0.9864 0.9003 0.1977
O ×1 at 0.0097 0.4847 0.7766
O ×1 at 0.9889 0.4768 0.2555
O ×1 at 0.5639 0.9951 0.8149
O ×1 at 0.5526 0.0380 0.2197
O ×1 at 0.5252 0.4625 0.2525
O ×1 at 0.2457 0.1073 0.0062
O ×1 at 0.2612 0.9399 0.4823
O ×1 at 0.2491 0.4496 0.0298
O ×1 at 0.2583 0.5022 0.5044
O ×1 at 0.7632 0.0203 0.5070
O ×1 at 0.7495 0.5957 0.0109
O ×1 at 0.7578 0.4481 0.5246
O ×1 at 0.9893 0.9239 0.8039
O ×1 at 0.9787 0.7275 0.5094
O ×1 at 0.8734 0.2182 0.0117
O ×1 at 0.0457 0.2218 0.5178
O ×1 at 0.3830 0.7624 0.0375
O ×1 at 0.5439 0.7353 0.5129
O ×1 at 0.5055 0.4752 0.7822
O ×1 at 0.4758 0.2277 0.5285
Volume 452.4 Å³ per formula unit, formation energy -10025 kJ/mol

SrCa7Mn6Ti2O22
Space group P1 (No. 1), 152 atoms in the conventional cell
Cell: a = 10.708 Å, b = 10.752 Å, c = 15.415 Å, α = 89.95 °, β = 89.54 °, γ = 89.31 °
Sr: neighbours 8 to 10 O at 2.38–3.20 Å
Ca: neighbours 7 to 12 O at 2.20–3.15 Å
Ti: neighbours 4 to 6 O at 1.76–2.25 Å
Mn: neighbours 4 to 6 O at 1.78–2.32 Å
O: neighbours 0 to 2 Mn at 1.78–2.32 Å, 0 to 4 Ca at 2.20–3.15 Å, 0 to 3 Sr at 2.38–3.20 Å, 0 to 2 Ti at 1.76–2.25 Å
Volume 443.6 Å³ per formula unit, formation energy -10132 kJ/mol

* * *

## Crystal structure (±0.03 eV/atom)

### SrCa7Mn7TiO22
Space group P1 (No. 1), 38 atoms in the conventional cell
Cell: a = 7.484 Å, b = 7.512 Å, c = 7.605 Å, α = 90.01 °, β = 90.06 °, γ = 90.63 °
Sr ×1 at 0.2545 0.2378 0.2515; neighbours 10 O at 2.41–2.99 Å
Ca ×1 at 0.2379 0.2716 0.7478; neighbours 10 O at 2.32–3.14 Å
Ca ×1 at 0.2662 0.7270 0.2513; neighbours 8 O at 2.30–2.97 Å
Ca ×1 at 0.2522 0.7627 0.7407; neighbours 12 O at 2.37–3.13 Å
Ca ×1 at 0.7574 0.2334 0.2516; neighbours 10 O at 2.29–3.08 Å
Ca ×1 at 0.7388 0.2794 0.7482; neighbours 10 O at 2.36–3.06 Å
Ca ×1 at 0.7758 0.7364 0.2529; neighbours 10 O at 2.31–3.10 Å
Ca ×1 at 0.7129 0.7484 0.7469; neighbours 10 O at 2.32–2.93 Å
Ti ×1 at 0.9936 0.9914 0.9735; neighbours 5 O at 1.73–1.95 Å
Mn ×1 at 0.9997 0.9991 0.5060; neighbours 5 O at 1.89–1.97 Å
Mn ×1 at 0.0025 0.5045 0.0065; neighbours 6 O at 1.90–1.95 Å
Mn ×1 at 0.0025 0.5052 0.4969; neighbours 6 O at 1.90–1.97 Å
Mn ×1 at 0.5020 0.0036 0.0046; neighbours 6 O at 1.90–1.97 Å
Mn ×1 at 0.5044 0.0040 0.4948; neighbours 6 O at 1.91–1.98 Å
Mn ×1 at 0.5007 0.5008 0.9960; neighbours 5 O at 1.89–1.92 Å
Mn ×1 at 0.5013 0.4997 0.5035; neighbours 5 O at 1.88–1.91 Å
O ×1 at 0.9587 0.9383 0.7542; neighbours 1 Ti at 1.73 Å, 1 Mn at 1.97 Å, 3 Ca at 2.32–3.06 Å
O ×1 at 0.9652 0.4667 0.2512; neighbours 2 Mn at 1.90 Å, 3 Ca at 2.33–2.97 Å, 1 Sr at 2.78 Å
O ×1 at 0.0356 0.5306 0.7530; neighbours 2 Mn at 1.95–1.97 Å, 4 Ca at 2.37–2.93 Å
O ×1 at 0.4526 0.9733 0.2494; neighbours 2 Mn at 1.91 Å, 3 Ca at 2.31–3.02 Å, 1 Sr at 2.49 Å
O ×1 at 0.5506 0.0257 0.7504; neighbours 2 Mn at 1.97 Å, 4 Ca at 2.36–3.00 Å
O ×1 at 0.4796 0.4673 0.7498; neighbours 2 Mn at 1.90 Å, 4 Ca at 2.32–2.81 Å
O ×1 at 0.2508 0.0339 0.9659; neighbours 1 Mn at 1.92 Å, 1 Ti at 1.95 Å, 2 Ca at 2.44–2.66 Å, 1 Sr at 2.66 Å
O ×1 at 0.2520 0.0346 0.5393; neighbours 2 Mn at 1.92–1.94 Å, 2 Ca at 2.39–2.55 Å, 1 Sr at 2.67 Å
O ×1 at 0.2540 0.4795 0.0428; neighbours 2 Mn at 1.89–1.91 Å, 1 Sr at 2.41 Å, 3 Ca at 2.44–3.13 Å
O ×1 at 0.2541 0.4792 0.4617; neighbours 2 Mn at 1.88–1.91 Å, 1 Sr at 2.42 Å, 3 Ca at 2.46–3.01 Å
O ×1 at 0.7544 0.9757 0.0554; neighbours 1 Ti at 1.90 Å, 1 Mn at 1.94 Å, 3 Ca at 2.35–2.92 Å
O ×1 at 0.7558 0.9756 0.4433; neighbours 2 Mn at 1.89–1.94 Å, 3 Ca at 2.31–2.89 Å
O ×1 at 0.7526 0.5425 0.9849; neighbours 2 Mn at 1.90 Å, 4 Ca at 2.40–3.08 Å
O ×1 at 0.7525 0.5401 0.5163; neighbours 2 Mn at 1.90 Å, 4 Ca at 2.37–3.06 Å
O ×1 at 0.9730 0.2499 0.9793; neighbours 1 Mn at 1.93 Å, 1 Ti at 1.95 Å, 3 Ca at 2.49–2.66 Å, 1 Sr at 2.95 Å
O ×1 at 0.9716 0.2505 0.5289; neighbours 2 Mn at 1.91–1.94 Å, 3 Ca at 2.42–2.65 Å, 1 Sr at 2.99 Å
O ×1 at 0.0334 0.7576 0.0571; neighbours 1 Ti at 1.89 Å, 1 Mn at 1.95 Å, 3 Ca at 2.30–2.91 Å
O ×1 at 0.0366 0.7567 0.4494; neighbours 2 Mn at 1.89–1.94 Å, 3 Ca at 2.30–2.74 Å
O ×1 at 0.5354 0.2558 0.0438; neighbours 2 Mn at 1.90–1.93 Å, 2 Ca at 2.30–2.72 Å, 1 Sr at 2.63 Å
O ×1 at 0.5350 0.2555 0.4565; neighbours 2 Mn at 1.89–1.92 Å, 3 Ca at 2.29–3.14 Å, 1 Sr at 2.62 Å
O ×1 at 0.4703 0.7535 0.9775; neighbours 2 Mn at 1.90–1.92 Å, 4 Ca at 2.43–3.10 Å
O ×1 at 0.4738 0.7524 0.5169; neighbours 2 Mn at 1.91 Å, 4 Ca at 2.38–3.03 Å
Volume 427.5 Å³ per formula unit, formation energy -2.647 eV/atom